Relaxed crystal structure (computed, ±0.05 eV per atom)

### GdBC
Space group C2/m (No. 12), 12 atoms in the conventional cell
Cell: a = 12.763 Å, b = 3.638 Å, c = 3.663 Å, β = 94.43 °
Gd ×4 at 0.6472 0.5000 0.2100; neighbours 5 C at 2.41–2.61 Å, 6 B at 2.77–3.20 Å, 10 Gd at 3.63–4.46 Å
B ×4 at 0.5513 0.0000 0.6455; neighbours 1 C at 1.44 Å, 1 B at 1.62 Å, 6 Gd at 2.77–3.20 Å
C ×4 at 0.6634 0.0000 0.7208; neighbours 1 B at 1.44 Å, 5 Gd at 2.41–2.61 Å
Volume 42.4 Å³ per formula unit, formation energy -1.51 eV per formula unit